# Relaxed crystal structures (computed, ±4 kJ/mol per atom)

### NaYSnWO6
Space group F-43m (No. 216), 40 atoms in the conventional cell
Cell: a = 8.200 Å
Na ×4 at 0.0000 0.0000 0.0000; neighbours 12 O at 2.90 Å
Y ×4 at 0.7500 0.2500 0.7500; neighbours 6 O at 2.19 Å
Sn ×4 at 0.0000 0.0000 0.5000; neighbours 12 O at 2.90 Å
W ×4 at 0.2500 0.7500 0.2500; neighbours 6 O at 1.91 Å
O ×24 at 0.5175 0.7500 0.7500; neighbours 1 W at 1.91 Å, 1 Y at 2.19 Å, 2 Sn at 2.90 Å, 2 Na at 2.90 Å
Volume 137.9 Å³ per formula unit, formation energy -2294 kJ/mol
Same arrangement of atoms: NdEuMnFeO6, SrCaZnWO6, SrCaInVO6, SrNdTiNbO6

---

### NaSrO3
Space group Amm2 (No. 38), 10 atoms in the conventional cell
Cell: a = 5.045 Å, b = 4.852 Å, c = 5.905 Å
Na ×2 at 0.0000 0.5000 0.1036; neighbours 8 O at 2.28–2.53 Å
Sr ×2 at 0.5000 0.0000 0.0555; neighbours 7 O at 2.47–2.70 Å
O ×2 at 0.0000 0.5000 0.4893; neighbours 1 O at 1.34 Å, 3 Na at 2.28–2.52 Å, 2 Sr at 2.55 Å
O ×2 at 0.0000 0.5000 0.7163; neighbours 1 O at 1.34 Å, 3 Na at 2.29–2.52 Å, 2 Sr at 2.70 Å
O ×2 at 0.5000 0.5000 0.1354; neighbours 3 Sr at 2.47 Å, 2 Na at 2.53 Å
Volume 72.3 Å³ per formula unit, formation energy -789 kJ/mol

---

### NaSrTbVO6
Space group R3 (No. 146), 30 atoms in the conventional cell
Cell: a = 5.614 Å, c = 13.834 Å
Na ×3 at 0.3333 0.6667 0.9373; neighbours 6 O at 2.50–2.52 Å
Sr ×3 at 0.0000 0.0000 0.7568; neighbours 12 O at 2.51–3.12 Å
Tb ×3 at 0.3333 0.6667 0.6738; neighbours 6 O at 2.03–2.26 Å
V ×3 at 0.6667 0.3333 0.8417; neighbours 6 O at 1.77–2.02 Å
O ×9 at 0.7637 0.1192 0.9040; neighbours 1 V at 1.77 Å, 1 Tb at 2.26 Å, 1 Na at 2.52 Å, 2 Sr at 2.69–3.00 Å
O ×9 at 0.5667 0.5419 0.7467; neighbours 1 V at 2.02 Å, 1 Tb at 2.03 Å, 1 Na at 2.50 Å, 2 Sr at 2.51–3.12 Å
Volume 125.9 Å³ per formula unit, formation energy -2681 kJ/mol
Same arrangement of atoms: SrFeBiTiO6, SrMnFeBiO6

---

### Na4SrU3O12
Space group Im-3m (No. 229), 40 atoms in the conventional cell
Cell: a = 8.594 Å
Na ×8 at 0.2500 0.2500 0.2500; neighbours 12 O at 3.04 Å
Sr ×2 at 0.5000 0.5000 0.5000; neighbours 6 O at 2.38 Å
U ×6 at 0.5000 0.0000 0.0000; neighbours 6 O at 1.92–2.15 Å
O ×12 at 0.7500 0.5000 0.0000; neighbours 2 U at 2.15 Å, 4 Na at 3.04 Å
O ×12 at 0.7768 0.5000 0.5000; neighbours 1 U at 1.92 Å, 1 Sr at 2.38 Å, 4 Na at 3.05 Å
Volume 317.4 Å³ per formula unit, formation energy -5621 kJ/mol
Same arrangement of atoms: K4BaU3O12, LiBa4Bi3O12, K4SrU3O12, LiBa4Sb3O12